# Crystal structures (calculated, ±1.2 kcal/mol per atom)

RbLaSe2O8
Space group P2_1/c (No. 14), 48 atoms in the conventional cell
Cell: a = 8.956 Å, b = 7.440 Å, c = 11.235 Å, β = 91.40 °
Rb ×4 at 0.9329 0.3572 0.1582; neighbours 10 O at 2.85–3.54 Å
La ×4 at 0.4438 0.1679 0.1516; neighbours 9 O at 2.48–2.72 Å
Se ×4 at 0.6866 0.1647 0.3904; neighbours 4 O at 1.61–1.66 Å
Se ×4 at 0.2229 0.3413 0.4113; neighbours 4 O at 1.60–1.66 Å
O ×4 at 0.3796 0.8323 0.4759; neighbours 1 Se at 1.63 Å, 1 La at 2.48 Å, 1 Rb at 3.15 Å
O ×4 at 0.3977 0.5016 0.1864; neighbours 1 Se at 1.66 Å, 2 La at 2.55–2.59 Å
O ×4 at 0.8656 0.1510 0.3938; neighbours 1 Se at 1.61 Å, 3 Rb at 2.90–3.13 Å
O ×4 at 0.1997 0.2587 0.0398; neighbours 1 Se at 1.64 Å, 1 La at 2.58 Å, 1 Rb at 2.86 Å
O ×4 at 0.3808 0.4506 0.4435; neighbours 1 Se at 1.66 Å, 2 La at 2.51–2.55 Å
O ×4 at 0.0930 0.4772 0.3692; neighbours 1 Se at 1.60 Å, 2 Rb at 2.85–2.88 Å
O ×4 at 0.3676 0.8394 0.1924; neighbours 1 Se at 1.66 Å, 2 La at 2.58–2.72 Å, 1 Rb at 3.21 Å
O ×4 at 0.2547 0.1886 0.3094; neighbours 1 Se at 1.64 Å, 1 La at 2.49 Å, 2 Rb at 3.01–3.54 Å
Volume 187.1 Å³ per formula unit, formation energy -510 kcal/mol

---

Ba6Bi2Te3O18
Space group Immm (No. 71), 58 atoms in the conventional cell
Cell: a = 5.963 Å, b = 8.459 Å, c = 17.924 Å
Ba ×4 at 0.0000 0.2765 0.5000; neighbours 12 O at 2.87–3.16 Å
Ba ×8 at 0.5000 0.7337 0.6540; neighbours 12 O at 2.78–3.20 Å
Bi ×4 at 0.0000 0.0000 0.6665; neighbours 6 O at 2.27 Å
Te ×2 at 0.5000 0.0000 0.5000; neighbours 6 O at 1.88–1.95 Å
Te ×4 at 0.0000 0.5000 0.6682; neighbours 6 O at 1.89–1.95 Å
O ×4 at 0.5000 0.2224 0.5000; neighbours 1 Te at 1.88 Å, 4 Ba at 2.78–3.02 Å
O ×8 at 0.0000 0.7302 0.6689; neighbours 1 Te at 1.95 Å, 1 Bi at 2.28 Å, 4 Ba at 2.99–3.19 Å
O ×8 at 0.2697 0.0000 0.5771; neighbours 1 Te at 1.95 Å, 1 Bi at 2.27 Å, 4 Ba at 2.98–3.16 Å
O ×8 at 0.7719 0.5000 0.7446; neighbours 1 Te at 1.93 Å, 1 Bi at 2.27 Å, 4 Ba at 3.03–3.20 Å
O ×8 at 0.2742 0.0000 0.9060; neighbours 1 Te at 1.89 Å, 4 Ba at 2.78–2.87 Å
Volume 452.1 Å³ per formula unit, formation energy -1473 kcal/mol

---

Ca3W
Space group P6_3/mmc (No. 194), 8 atoms in the conventional cell
Cell: a = 7.117 Å, c = 5.527 Å
Ca ×6 at 0.3556 0.1778 0.7500; neighbours 8 Ca at 3.32–3.80 Å, 4 W at 3.36–3.56 Å
W ×2 at 0.6667 0.3333 0.2500; neighbours 12 Ca at 3.36–3.56 Å
Volume 121.2 Å³ per formula unit, formation energy 93 kcal/mol


# Crystal structures (±3 kJ/mol per atom)

### Na2FeO2
Space group Pbcn (No. 60), 40 atoms in the conventional cell
Cell: a = 15.620 Å, b = 6.839 Å, c = 5.745 Å
Na ×4 at 0.0000 0.0753 0.2500
Na ×4 at 0.0000 0.6484 0.2500
Na ×8 at 0.8338 0.1255 0.6022
Fe ×8 at 0.8715 0.3685 0.0975
O ×8 at 0.9033 0.8586 0.4501
O ×8 at 0.8828 0.3999 0.4210
Volume 76.7 Å³ per formula unit, formation energy -719 kJ/mol

### Na14Ca4Ti4Si7S5O48
Space group P1 (No. 1), 246 atoms in the conventional cell
Cell: a = 9.042 Å, b = 15.524 Å, c = 21.785 Å, α = 89.73 °, β = 89.87 °, γ = 89.89 °
Na: neighbours 5 to 9 O at 2.22–3.04 Å
Ca: neighbours 6 to 8 O at 2.15–3.13 Å
Ti: neighbours 6 O at 1.74–2.53 Å
Si: neighbours 4 O at 1.58–1.71 Å
S: neighbours 4 O at 1.45–1.51 Å
O: neighbours 0 to 1 Si at 1.58–1.71 Å, 0 to 4 Na at 2.22–3.04 Å, 0 to 2 Ca at 2.15–3.13 Å, 0 to 1 S at 1.45–1.51 Å, 0 to 1 Ti at 1.74–2.53 Å
Volume 1019.2 Å³ per formula unit, formation energy -20808 kJ/mol

### Sr7CaMn3Fe5O24
Space group Cm (No. 8), 80 atoms in the conventional cell
Cell: a = 10.752 Å, b = 10.752 Å, c = 7.616 Å, β = 90.00 °
Sr ×4 at 1.0000 0.7499 0.7487
Sr ×4 at 1.0000 0.7498 0.2514
Sr ×2 at 0.2498 0.5000 0.2512
Sr ×2 at 0.7502 0.5000 0.7486
Sr ×2 at 0.7501 0.5000 0.2512
Ca ×2 at 0.2491 0.5000 0.7454
Mn ×4 at 0.2499 0.7494 0.5005
Mn ×2 at 0.0005 0.5000 0.5004
Fe ×2 at 0.4991 0.5000 0.9991
Fe ×2 at 0.4993 0.5000 0.5005
Fe ×4 at 0.2499 0.7493 0.9991
Fe ×2 at 0.0007 0.5000 0.9991
O ×4 at 0.3746 0.3767 0.9982
O ×4 at 0.3731 0.3755 0.5025
O ×4 at 0.1260 0.6239 0.9981
O ×4 at 0.1263 0.6234 0.5030
O ×4 at 0.1240 0.1246 0.9992
O ×4 at 0.1254 0.1261 0.5008
O ×4 at 0.8753 0.3748 0.9994
O ×4 at 0.8757 0.3749 0.5008
O ×2 at 0.4976 0.5000 0.7538
O ×2 at 0.4995 0.5000 0.2463
O ×4 at 0.2501 0.7475 0.7497
O ×4 at 0.2499 0.7494 0.2505
O ×2 at 0.0026 0.5000 0.7496
O ×2 at 0.0007 0.5000 0.2507
Volume 440.2 Å³ per formula unit, formation energy -9040 kJ/mol